Lowest-energy products of mixtures of solids, 0 K (computed)

B2S3 + 2 Sc ⟶ 2 B + Sc2S3
Formation energies (eV): B2S3 -2.868550; Sc 0.000000; B 0.000000; Sc2S3 -11.073600.
ΔE = 2×(0.000000) + 1×(-11.073600) − 1×(-2.868550) − 2×(0.000000) ≈ -8.21 ± 0.2 eV

HoCl3 + TbCl3: no products of lower energy found

BeCl2 + Cd: no products of lower energy found

SnO2 + 2 Mg ⟶ Sn + 2 MgO
Formation energies (eV): SnO2 -6.00; Mg 0.00; Sn 0.00; MgO -6.26.
ΔE = 1×(0.00) + 2×(-6.26) − 1×(-6.00) − 2×(0.00) = -6.52 ± 0.1 eV

DyI3 + KI: no products of lower energy found

Ho2Se3 + Rb2Se ⟶ 2 RbHoSe2
Formation energies (eV): Ho2Se3 -10.757; Rb2Se -3.748; RbHoSe2 -8.081.
ΔE = 2×(-8.081) − 1×(-10.757) − 1×(-3.748) ≈ -1.66 ± 0.2 eV

CoF2 + YF3: no products of lower energy found

3 Sm2S3 + 2 Ac ⟶ Ac2S3 + 6 SmS
Formation energies (eV): Sm2S3 -11.940; Ac 0.000; Ac2S3 -12.433; SmS -4.813.
ΔE = 1×(-12.433) + 6×(-4.813) − 3×(-11.940) − 2×(0.000) ≈ -5.49 ± 1.5 eV

3 TlCl + Tb ⟶ 3 Tl + TbCl3
Formation energies (eV): TlCl -2.099; Tb 0.000; Tl 0.000; TbCl3 -10.494.
ΔE = 3×(0.000) + 1×(-10.494) − 3×(-2.099) − 1×(0.000) ≈ -4.20 ± 0.14 eV

MnS + SnS: no products of lower energy found

B2S3 + 3 Cd ⟶ 2 B + 3 CdS   -45 ± 6 kcal/mol
PdBr2 + FeBr3: no products of lower energy found
CaCl2 + TbCl3: no products of lower energy found
CuF2 + NbF5: no products of lower energy found
AcCl3 + CCl3: no products of lower energy found
YCl3 + Bi: no products of lower energy found
4 NbI5 + 4 SnI2 ⟶ Nb3I8 + NbI4 + 4 SnI4   -14 ± 6 kcal/mol
HfBr4 + 2 Ca ⟶ Hf + 2 CaBr2   -152 ± 3 kcal/mol
H2Se + Mn ⟶ H2 + MnSe   -44 ± 5 kcal/mol
ThO2 + UO3: no products of lower energy found